# Crystal structures (computed, ±5 kJ/mol per atom)

CaPdPb
Space group Pnma (No. 62), 12 atoms in the conventional cell
Cell: a = 7.252 Å, b = 4.656 Å, c = 8.154 Å
Ca ×4 at 0.9847 0.7500 0.3048; neighbours 6 Pd at 3.09–3.70 Å, 6 Pb at 3.29–3.36 Å, 4 Ca at 3.73–3.95 Å
Pd ×4 at 0.2171 0.7500 0.9009; neighbours 4 Pb at 2.74–2.87 Å, 6 Ca at 3.09–3.70 Å
Pb ×4 at 0.3220 0.7500 0.5774; neighbours 4 Pd at 2.74–2.87 Å, 6 Ca at 3.29–3.36 Å
Volume 68.8 Å³ per formula unit, formation energy −203 kJ/mol

CaPd2Pb
Space group P4/mmm (No. 123), 4 atoms in the conventional cell
Cell: a = 4.636 Å, c = 3.614 Å
Ca ×1 at 0.0000 0.0000 0.0000; neighbours 8 Pd at 2.94 Å, 4 Pb at 3.28 Å, 2 Ca at 3.61 Å
Pd ×2 at 0.5000 0.0000 0.5000; neighbours 4 Pb at 2.94 Å, 4 Ca at 2.94 Å, 4 Pd at 3.28 Å
Pb ×1 at 0.5000 0.5000 0.0000; neighbours 8 Pd at 2.94 Å, 4 Ca at 3.28 Å, 2 Pb at 3.61 Å
Volume 77.7 Å³ per formula unit, formation energy −216 kJ/mol

CaPdPb
Space group P-62m (No. 189), 9 atoms in the conventional cell
Cell: a = 7.772 Å, c = 3.870 Å
Ca ×3 at 0.3982 0.3982 0.5000; neighbours 5 Pd at 3.07–3.09 Å, 6 Pb at 3.23–3.35 Å, 6 Ca at 3.87–4.12 Å
Pd ×1 at 0.0000 0.0000 0.5000; neighbours 6 Pb at 2.85 Å, 3 Ca at 3.09 Å
Pd ×2 at 0.6667 0.3333 0.0000; neighbours 3 Pb at 2.87 Å, 6 Ca at 3.07 Å
Pb ×3 at 0.2696 0.0000 0.0000; neighbours 4 Pd at 2.85–2.87 Å, 6 Ca at 3.23–3.35 Å, 2 Pb at 3.63 Å
Volume 67.5 Å³ per formula unit, formation energy −200 kJ/mol
Same arrangement of atoms: ErAuCd, LuIrSn, PrAuCd, HoPdIn

Ca4Rh6Pb19
Space group P1 (No. 1), 29 atoms in the conventional cell
Cell: a = 8.705 Å, b = 9.578 Å, c = 10.405 Å, α = 110.37 °, β = 106.33 °, γ = 98.25 °
Ca ×1 at 0.4306 0.1110 0.9018; neighbours 1 Rh at 2.90 Å, 9 Pb at 3.05–3.78 Å, 1 Ca at 4.18 Å
Ca ×1 at 0.7952 0.5441 0.7347; neighbours 3 Rh at 3.07–3.28 Å, 7 Pb at 3.19–3.47 Å, 1 Ca at 3.95 Å
Ca ×1 at 0.9113 0.9997 0.2664; neighbours 1 Rh at 3.06 Å, 10 Pb at 3.13–3.89 Å
Ca ×1 at 0.9248 0.3265 0.9913; neighbours 1 Rh at 2.94 Å, 11 Pb at 3.34–4.01 Å, 2 Ca at 3.95–4.18 Å
Rh ×1 at 0.6358 0.0281 0.3946; neighbours 6 Pb at 2.71–2.81 Å, 2 Rh at 2.95–3.03 Å, 1 Ca at 3.06 Å
Rh ×1 at 0.3898 0.8235 0.4409; neighbours 7 Pb at 2.72–2.94 Å, 2 Rh at 2.95–3.00 Å
Rh ×1 at 0.1357 0.5046 0.6656; neighbours 7 Pb at 2.72–3.49 Å, 1 Rh at 2.96 Å, 1 Ca at 3.28 Å
Rh ×1 at 0.8771 0.5843 0.4713; neighbours 6 Pb at 2.64–2.90 Å, 1 Rh at 2.96 Å, 1 Ca at 3.15 Å
Rh ×1 at 0.5980 0.3669 0.8593; neighbours 5 Pb at 2.67–2.95 Å, 3 Ca at 2.90–3.07 Å
Rh ×1 at 0.4834 0.6945 0.1758; neighbours 7 Pb at 2.71–2.94 Å, 2 Rh at 3.00–3.03 Å
Pb ×1 at 0.3008 0.4248 0.9026; neighbours 3 Rh at 2.85–2.91 Å, 6 Pb at 3.07–3.62 Å, 2 Ca at 3.36–3.72 Å
Pb ×1 at 0.7043 0.6709 0.0250; neighbours 2 Rh at 2.67–2.79 Å, 5 Pb at 3.10–3.54 Å, 3 Ca at 3.13–4.01 Å
Pb ×1 at 0.3093 0.0306 0.3254; neighbours 2 Rh at 2.73 Å, 7 Pb at 3.11–3.53 Å, 1 Ca at 3.29 Å
Pb ×1 at 0.7567 0.9162 0.8751; neighbours 5 Pb at 3.18–3.55 Å, 4 Ca at 3.46–3.66 Å
Pb ×1 at 0.0840 0.7967 0.7389; neighbours 2 Rh at 2.71–2.77 Å, 4 Pb at 3.14–3.38 Å, 2 Ca at 3.21–3.46 Å
Pb ×1 at 0.0177 0.3617 0.3675; neighbours 2 Rh at 2.66–2.72 Å, 2 Ca at 3.16–3.65 Å, 5 Pb at 3.34–3.47 Å
Pb ×1 at 0.1430 0.0783 0.0431; neighbours 5 Pb at 3.11–3.64 Å, 3 Ca at 3.27–3.67 Å
Pb ×1 at 0.5080 0.9341 0.0951; neighbours 2 Rh at 2.71–2.75 Å, 2 Ca at 3.05–3.31 Å, 6 Pb at 3.24–3.65 Å
Pb ×1 at 0.3243 0.5016 0.2746; neighbours 2 Rh at 2.79–2.84 Å, 7 Pb at 3.26–3.62 Å, 1 Ca at 3.57 Å
Pb ×1 at 0.1799 0.9947 0.5737; neighbours 1 Rh at 2.94 Å, 6 Pb at 3.09–3.53 Å, 2 Ca at 3.18–3.41 Å
Pb ×1 at 0.3896 0.7042 0.6427; neighbours 2 Rh at 2.72–2.83 Å, 4 Pb at 3.18–3.47 Å, 1 Ca at 3.78 Å
Pb ×1 at 0.6094 0.0999 0.6662; neighbours 3 Rh at 2.68–2.80 Å, 6 Pb at 3.22–3.53 Å, 2 Ca at 3.23–3.41 Å
Pb ×1 at 0.0363 0.6816 0.3031; neighbours 2 Rh at 2.83–2.89 Å, 6 Pb at 3.09–3.43 Å, 2 Ca at 3.48–3.55 Å
Pb ×1 at 0.6277 0.3146 0.3961; neighbours 2 Rh at 2.75–2.83 Å, 7 Pb at 3.05–3.65 Å, 1 Ca at 3.19 Å
Pb ×1 at 0.9402 0.2222 0.6122; neighbours 2 Rh at 2.76–2.81 Å, 5 Pb at 3.22–3.45 Å, 3 Ca at 3.40–3.76 Å
Pb ×1 at 0.6452 0.4450 0.1703; neighbours 3 Rh at 2.90–2.95 Å, 6 Pb at 3.05–3.43 Å, 2 Ca at 3.26–3.54 Å
Pb ×1 at 0.1571 0.6946 0.0260; neighbours 2 Rh at 2.83–3.49 Å, 6 Pb at 3.07–3.64 Å, 2 Ca at 3.39–3.65 Å
Pb ×1 at 0.3812 0.3581 0.6036; neighbours 2 Rh at 2.76–2.82 Å, 7 Pb at 3.18–3.53 Å, 1 Ca at 3.42 Å
Pb ×1 at 0.7036 0.7869 0.4571; neighbours 4 Rh at 2.64–2.77 Å, 3 Pb at 3.40–3.50 Å, 1 Ca at 3.89 Å
Volume 751.8 Å³ per formula unit, formation energy −424 kJ/mol

CaPbSe2
Space group P4/mmm (No. 123), 4 atoms in the conventional cell
Cell: a = 4.250 Å, c = 6.014 Å
Ca ×1 at 0.5000 0.5000 0.5000; neighbours 6 Se at 3.00 Å
Pb ×1 at 0.0000 0.0000 0.0000; neighbours 6 Se at 3.00 Å
Se ×1 at 0.5000 0.5000 0.0000; neighbours 4 Pb at 3.00 Å, 2 Ca at 3.01 Å
Se ×1 at 0.0000 0.0000 0.5000; neighbours 4 Ca at 3.00 Å, 2 Pb at 3.01 Å
Volume 108.6 Å³ per formula unit, formation energy −537 kJ/mol
Same arrangement of atoms: SrCaS2, LiErSe2, CuGaSe2, LiEuS2

SrCaPb6
Space group P4/mmm (No. 123), 8 atoms in the conventional cell
Cell: a = 4.896 Å, c = 9.766 Å
Sr ×1 at 0.0000 0.0000 0.5000; neighbours 12 Pb at 3.46–3.49 Å
Ca ×1 at 0.0000 0.0000 0.0000; neighbours 12 Pb at 3.42–3.46 Å
Pb ×4 at 0.5000 0.0000 0.2448; neighbours 8 Pb at 3.42–3.49 Å, 2 Ca at 3.42 Å, 2 Sr at 3.49 Å
Pb ×1 at 0.5000 0.5000 0.0000; neighbours 8 Pb at 3.42 Å, 4 Ca at 3.46 Å
Pb ×1 at 0.5000 0.5000 0.5000; neighbours 4 Sr at 3.46 Å, 8 Pb at 3.49 Å
Volume 234.1 Å³ per formula unit, formation energy −314 kJ/mol
Same arrangement of atoms: Ni6AlSi, CoNi6Al, Ni6GaSi, Ni6CuAl

SrCaPb2
Space group P4/mmm (No. 123), 4 atoms in the conventional cell
Cell: a = 5.606 Å, c = 4.013 Å
Sr ×1 at 0.0000 0.0000 0.5000; neighbours 8 Pb at 3.45 Å, 4 Ca at 3.96 Å, 2 Sr at 4.01 Å
Ca ×1 at 0.5000 0.5000 0.5000; neighbours 8 Pb at 3.45 Å, 4 Sr at 3.96 Å, 2 Ca at 4.01 Å
Pb ×2 at 0.0000 0.5000 0.0000; neighbours 4 Ca at 3.45 Å, 4 Sr at 3.45 Å
Volume 126.1 Å³ per formula unit, formation energy −234 kJ/mol

SrCaPb
Space group Pnma (No. 62), 12 atoms in the conventional cell
Cell: a = 8.433 Å, b = 5.128 Å, c = 9.653 Å
Sr ×4 at 0.9774 0.7500 0.1801; neighbours 5 Pb at 3.48–3.72 Å, 6 Ca at 3.81–3.97 Å, 4 Sr at 4.34–4.43 Å
Ca ×4 at 0.8521 0.7500 0.5690; neighbours 4 Pb at 3.19–3.27 Å, 6 Sr at 3.81–3.97 Å, 2 Ca at 3.82 Å
Pb ×4 at 0.7371 0.7500 0.8876; neighbours 4 Ca at 3.19–3.27 Å, 5 Sr at 3.48–3.72 Å
Volume 104.4 Å³ per formula unit, formation energy −207 kJ/mol


# Polymorphs of Ca2PbN2 (±0.8 kcal/mol)

1) P-3m1, 91.9 Å³ per formula unit, relative energy 30.3 kcal/mol
   Ca: 4 N at 2.38–2.56 Å
   Pb: 6 N at 2.92 Å
   N: 4 Ca at 2.38–2.56 Å, 3 Pb at 2.92 Å

2) Pmmn, 86.9 Å³ per formula unit, relative energy 0.0 kcal/mol
   Ca: 5 N at 2.41–2.56 Å
   Pb: 2 N at 2.22 Å
   N: 1 Pb at 2.22 Å, 5 Ca at 2.41–2.56 Å


# Polymorphs of Ca4PbN4 (±6 kJ/mol)

A) Pnma, 159.3 Å³ per formula unit, relative energy 67.6 kJ/mol
   Ca: 4 to 6 N at 2.31–2.79 Å
   Pb: 1 N at 2.17 Å
   N: 5 to 6 Ca at 2.31–2.79 Å, 0 to 1 N at 1.27 Å, 0 to 1 Pb at 2.17 Å
B) P-1, 154.1 Å³ per formula unit, relative energy 0.0 kJ/mol
   Ca: 4 to 5 N at 2.33–2.59 Å
   Pb: 4 N at 2.15–2.23 Å
   N: 1 Pb at 2.15–2.23 Å, 3 to 5 Ca at 2.33–2.59 Å


# Polymorphs of CdPb2N2 (±3 kJ/mol)

a) P-3m1, 91.1 Å³ per formula unit, relative energy 0.0 kJ/mol; a = 3.425 Å, c = 8.965 Å
   Cd (0.000, 0.000, 0.000): 6 N at 2.46 Å
   Pb (0.667, 0.333, 0.693): 3 N at 2.36 Å
   N (0.667, 0.333, 0.163): 3 Pb at 2.36 Å, 3 Cd at 2.46 Å

b) Pnma, 105.6 Å³ per formula unit, relative energy 26.2 kJ/mol; a = 9.307 Å, b = 3.532 Å, c = 12.848 Å
   Cd (0.249, 0.250, 0.627): 2 N at 2.07 Å
   Pb (0.069, 0.250, 0.346): 3 N at 2.27 Å
   Pb (0.621, 0.250, 0.598): 3 N at 2.27–2.30 Å
   N (0.302, 0.250, 0.783): 1 Cd at 2.07 Å, 3 Pb at 2.27 Å
   N (0.249, 0.250, 0.466): 1 Cd at 2.07 Å, 3 Pb at 2.27–2.30 Å